Relaxed crystal structure (computed, machine-learned potential, ±0.04 eV/atom)

Ba3MnUS6
Space group R-3c (No. 167), 66 atoms in the conventional cell
Cell: a = 12.006 Å, c = 13.639 Å
Ba ×18 at 0.0478 0.7145 0.5833; neighbours 8 S at 3.13–3.29 Å
U ×6 at 0.3333 0.6667 0.4167; neighbours 6 S at 2.72 Å
Mn ×6 at 0.3333 0.6667 0.6667; neighbours 6 S at 2.60 Å
S ×36 at 0.3594 0.8484 0.5483; neighbours 1 Mn at 2.60 Å, 1 U at 2.72 Å, 4 Ba at 3.13–3.29 Å
Volume 283.8 Å³ per formula unit, formation energy -2.112 eV/atom
Same arrangement of atoms: Sr3DyRhO6, Sr3InRhO6, Ca3CoScO6, Sr3GdRhO6